Crystal structure (calculated, machine-learned potential, ±1.2 kcal/mol per atom)

### SnH4
Space group P1 (No. 1), 10 atoms in the conventional cell
Cell: a = 3.151 Å, b = 3.152 Å, c = 16.529 Å, α = 88.17 °, β = 87.57 °, γ = 79.56 °
Sn ×1 at 0.2655 0.2449 0.4276; neighbours 8 Sn at 3.13–3.41 Å
Sn ×1 at 0.7376 0.7262 0.5729; neighbours 8 Sn at 3.13–3.41 Å
H ×1 at 0.7365 0.7169 0.2050
H ×1 at 0.8259 0.8268 0.2378
H ×1 at 0.7895 0.6735 0.9091; neighbours 1 H at 0.74 Å
H ×1 at 0.6523 0.8244 0.9373; neighbours 1 H at 0.74 Å
H ×1 at 0.3243 0.3308 0.0616; neighbours 1 H at 0.74 Å
H ×1 at 0.2168 0.1920 0.0899; neighbours 1 H at 0.74 Å
H ×1 at 0.1611 0.3006 0.7639
H ×1 at 0.2905 0.1640 0.7949
Volume 80.7 Å³ per formula unit, formation energy 6 kcal/mol


Crystal structures (±5 kJ/mol per atom)

SnH4
Space group P1 (No. 1), 10 atoms in the conventional cell
Cell: a = 2.930 Å, b = 3.807 Å, c = 11.688 Å, α = 90.30 °, β = 90.04 °, γ = 90.07 °
Sn ×1 at 0.4961 0.5003 0.8193
Sn ×1 at 0.5025 0.4981 0.3193
H ×1 at 0.9440 0.0897 0.5865
H ×1 at 0.0649 0.9173 0.5848
H ×1 at 0.0611 0.0822 0.0875
H ×1 at 0.9322 0.9132 0.0849
H ×1 at 0.4961 0.0001 0.7913
H ×1 at 0.4971 0.5013 0.9677
H ×1 at 0.5028 0.9977 0.2910
H ×1 at 0.5032 0.5001 0.4676
Volume 65.2 Å³ per formula unit, formation energy 138 kJ/mol

---

SnH4
Space group P1 (No. 1), 10 atoms in the conventional cell
Cell: a = 3.215 Å, b = 4.793 Å, c = 10.760 Å, α = 89.60 °, β = 88.99 °, γ = 71.40 °
Sn ×1 at 0.8684 0.2383 0.5200
Sn ×1 at 0.8933 0.2319 0.9808
H ×1 at 0.4392 0.0933 0.2504
H ×1 at 0.6832 0.8166 0.7287
H ×1 at 0.5236 0.9288 0.2504
H ×1 at 0.5022 0.8098 0.7720
H ×1 at 0.7596 0.4856 0.3932
H ×1 at 0.2630 0.4468 0.5861
H ×1 at 0.7659 0.4842 0.1056
H ×1 at 0.3014 0.4379 0.9128
Volume 78.6 Å³ per formula unit, formation energy 181 kJ/mol

---

SnH4
Space group P1 (No. 1), 10 atoms in the conventional cell
Cell: a = 3.151 Å, b = 3.152 Å, c = 16.671 Å, α = 89.86 °, β = 85.43 °, γ = 79.72 °
Sn ×1 at 0.3082 0.7517 0.5780
Sn ×1 at 0.8693 0.2437 0.4336
H ×1 at 0.0568 0.6622 0.1996
H ×1 at 0.7783 0.3078 0.7979
H ×1 at 0.9120 0.7913 0.2316
H ×1 at 0.6666 0.2288 0.7648
H ×1 at 0.6271 0.1800 0.0885
H ×1 at 0.4972 0.2929 0.0570
H ×1 at 0.0589 0.7596 0.9410
H ×1 at 0.2255 0.7819 0.9079
Volume 81.2 Å³ per formula unit, formation energy 26 kJ/mol

---

Ti3SnH
Space group Pm-3m (No. 221), 5 atoms in the conventional cell
Cell: a = 4.154 Å
Ti ×3 at 0.0000 0.5000 0.0000
Sn ×1 at 0.5000 0.5000 0.5000
H ×1 at 0.0000 0.0000 0.0000
Volume 71.7 Å³ per formula unit, formation energy -213 kJ/mol
Same arrangement of atoms: Cr3PtN, CoFe3N, La3InN, Y3PbC

---

SrH2
Space group P6_3/mmc (No. 194), 6 atoms in the conventional cell
Cell: a = 4.077 Å, c = 5.623 Å
Sr ×2 at 0.6667 0.3333 0.7500
H ×2 at 0.6667 0.3333 0.2500
H ×2 at 0.0000 0.0000 0.0000
Volume 40.5 Å³ per formula unit, formation energy -171 kJ/mol
Same arrangement of atoms: BaH2, SrF2, YbH2, Na2S

---

TaH4
Space group I422 (No. 97), 10 atoms in the conventional cell
Cell: a = 4.383 Å, c = 3.391 Å
Ta ×2 at 0.0000 0.0000 0.0000
H ×8 at 0.6551 0.8449 0.7500
Volume 32.6 Å³ per formula unit, formation energy 101 kJ/mol

---

Ta2H
Space group C222 (No. 21), 6 atoms in the conventional cell
Cell: a = 3.418 Å, b = 4.728 Å, c = 4.758 Å
Ta ×4 at 0.7500 0.2500 0.7635
H ×2 at 0.5000 0.0000 0.5000
Volume 38.4 Å³ per formula unit, formation energy -53 kJ/mol

---

TaVH4
Space group R-3m (No. 166), 18 atoms in the conventional cell
Cell: a = 3.094 Å, c = 15.146 Å
Ta ×3 at 0.3333 0.6667 0.6667
V ×3 at 0.0000 0.0000 0.5000
H ×6 at 0.0000 0.0000 0.6203
H ×6 at 0.6667 0.3333 0.4617
Volume 41.8 Å³ per formula unit, formation energy -98 kJ/mol
Same arrangement of atoms: TiVH4, CeZrO4, CeUO4, BaCaI4